# LiTiSi2O6 polymorphs (computed, from a machine-learned potential, ±6 kJ/mol)

A) Pbca, 104.5 Å³ per formula unit, energy above the lowest 0.0 kJ/mol; a = 5.276 Å, b = 18.051 Å, c = 8.780 Å
   Li: 5 O at 2.00–2.40 Å
   Ti: 6 O at 1.92–2.13 Å
   Si: 4 O at 1.59–1.64 Å
   O: 1 to 2 Si at 1.59–1.64 Å, 0 to 1 Li at 2.00–2.40 Å, 0 to 2 Ti at 1.92–2.13 Å
B) P-1, 105.5 Å³ per formula unit, energy above the lowest 2.2 kJ/mol; a = 5.313 Å, b = 6.456 Å, c = 6.567 Å, α = 84.5 °, β = 75.3 °, γ = 75.6 °
   Li: 4 O at 2.03–2.22 Å
   Ti: 6 O at 1.91–2.14 Å
   Si: 4 O at 1.59–1.63 Å
   O: 1 to 2 Si at 1.59–1.63 Å, 0 to 2 Ti at 1.91–2.14 Å, 0 to 1 Li at 2.03–2.22 Å
C) P-1, 108.1 Å³ per formula unit, energy above the lowest 31.7 kJ/mol; a = 6.998 Å, b = 7.326 Å, c = 7.347 Å, α = 80.9 °, β = 77.8 °, γ = 62.0 °
   Li: 4 O at 1.98–2.29 Å
   Ti: 6 O at 1.94–2.22 Å
   Si: 4 O at 1.58–1.67 Å
   O: 1 to 2 Si at 1.58–1.67 Å, 0 to 2 Ti at 1.94–2.22 Å, 0 to 2 Li at 1.98–2.29 Å


# LiTiSi3O8 polymorphs (±7 meV/atom)

A) P1, 165.8 Å³ per formula unit, relative energy 923 meV/atom
   Li: 4 O at 1.86–2.05 Å
   Ti: 4 to 5 O at 1.69–2.31 Å, 1 Ti at 2.85 Å
   Si: 3 O at 1.60–1.75 Å, 0 to 1 Si at 2.35 Å
   O: 0 to 1 O at 1.46 Å, 0 to 2 Si at 1.60–1.75 Å, 0 to 2 Li at 1.86–2.05 Å, 0 to 2 Ti at 1.69–2.31 Å
B) P-1, 143.1 Å³ per formula unit, relative energy 0 meV/atom
   Li: 4 O at 1.98–2.17 Å
   Ti: 6 O at 1.95–2.25 Å
   Si: 4 O at 1.59–1.67 Å
   O: 1 to 2 Si at 1.59–1.67 Å, 0 to 2 Ti at 1.95–2.25 Å, 0 to 1 Li at 1.98–2.17 Å


# LiTiSiO4 polymorphs

A) C222_1, 65.4 Å³ per formula unit, relative energy 24 meV/atom; a = 8.049 Å, b = 8.073 Å, c = 8.046 Å
   Li (0.608, 0.103, 0.375): 6 O at 1.97–2.29 Å
   Ti (0.868, 0.137, 0.627): 6 O at 1.97–2.10 Å
   Si (0.752, 0.000, 0.000): 4 O at 1.63–1.66 Å
   Si (0.000, 0.244, 0.250): 4 O at 1.63–1.67 Å
   O (0.121, 0.641, 0.636): 1 Si at 1.63 Å, 2 Li at 1.97–2.12 Å, 1 Ti at 1.99 Å
   O (0.364, 0.880, 0.614): 1 Si at 1.63 Å, 1 Ti at 1.97 Å, 2 Li at 1.97–2.12 Å
   O (0.885, 0.122, 0.372): 1 Si at 1.67 Å, 2 Ti at 2.06–2.10 Å, 1 Li at 2.23 Å
   O (0.874, 0.114, 0.879): 1 Si at 1.66 Å, 2 Ti at 2.03–2.09 Å, 1 Li at 2.29 Å
B) Imm2, 64.3 Å³ per formula unit, relative energy 31 meV/atom; a = 5.695 Å, b = 5.716 Å, c = 7.903 Å
   Li (0.247, 0.000, 0.246): 6 O at 2.02–2.10 Å
   Ti (0.000, 0.737, 0.999): 6 O at 1.96–2.11 Å, 1 Ti at 2.71 Å
   Si (0.000, 0.000, 0.635): 4 O at 1.63–1.65 Å
   Si (0.000, 0.500, 0.371): 4 O at 1.64–1.66 Å
   O (0.500, 0.768, 0.749): 1 Si at 1.64 Å, 1 Ti at 1.98 Å, 2 Li at 2.08 Å
   O (0.240, 0.500, 0.491): 1 Si at 1.66 Å, 1 Li at 2.02 Å, 2 Ti at 2.11 Å
   O (0.767, 0.000, 0.511): 1 Si at 1.65 Å, 2 Ti at 2.04 Å, 1 Li at 2.10 Å
   O (0.000, 0.764, 0.751): 1 Si at 1.63 Å, 1 Ti at 1.96 Å, 2 Li at 2.09 Å
C) Cmcm, 69.3 Å³ per formula unit, relative energy 0 meV/atom; a = 5.510 Å, b = 8.224 Å, c = 6.116 Å
   Li (0.000, 0.835, 0.250): 4 O at 1.92–2.06 Å
   Ti (0.000, 0.500, 0.000): 6 O at 1.96–2.12 Å
   Si (0.000, 0.849, 0.750): 4 O at 1.61–1.65 Å
   O (0.763, 0.028, 0.250): 1 Si at 1.65 Å, 1 Li at 2.06 Å, 2 Ti at 2.12 Å
   O (0.000, 0.737, 0.534): 1 Si at 1.61 Å, 1 Li at 1.92 Å, 1 Ti at 1.96 Å


# LiTiV2O6 polymorphs

1) Cm, 102.6 Å³ per formula unit, energy above the lowest 0 meV/atom
   Li: 6 O at 2.02–2.17 Å
   Ti: 6 O at 1.86–2.09 Å
   V: 6 O at 1.82–2.06 Å
   O: 0 to 2 Ti at 1.86–2.09 Å, 0 to 2 Li at 2.02–2.17 Å, 1 to 3 V at 1.82–2.06 Å
2) P1, 103.8 Å³ per formula unit, energy above the lowest 1 meV/atom
   Li: 6 O at 2.07–2.24 Å
   Ti: 6 O at 1.90–2.03 Å
   V: 6 O at 1.75–2.10 Å, 1 V at 2.87 Å
   O: 0 to 2 Ti at 1.90–2.03 Å, 1 to 3 V at 1.75–2.10 Å, 0 to 2 Li at 2.07–2.24 Å


# LiTl polymorphs

a) P6_3mc, 41.0 Å³ per formula unit, energy above the lowest 77 meV/atom
   Li: 4 Li at 2.87–3.06 Å, 7 Tl at 2.97–3.10 Å
   Li: 7 Tl at 2.71–3.13 Å, 4 Li at 2.87–3.06 Å
   Tl: 6 Li at 2.72–3.10 Å, 3 Tl at 3.09 Å
   Tl: 8 Li at 2.71–3.13 Å, 3 Tl at 3.09 Å

b) Cmce, 42.1 Å³ per formula unit, energy above the lowest 90 meV/atom
   Li: 6 Tl at 2.87–3.07 Å, 2 Li at 3.07 Å
   Li: 6 Tl at 2.74–3.25 Å, 4 Li at 3.06 Å
   Li: 6 Tl at 2.74–3.04 Å, 2 Li at 3.06 Å
   Tl: 6 Li at 2.83–3.25 Å, 5 Tl at 3.15–3.27 Å
   Tl: 6 Li at 2.74–3.07 Å, 4 Tl at 3.15–3.20 Å

c) Pm-3m, 38.4 Å³ per formula unit, energy above the lowest 0 meV/atom
   Li: 8 Tl at 2.92 Å
   Tl: 8 Li at 2.92 Å, 6 Tl at 3.37 Å


# LiTl4Al4O12 polymorphs (±14 kJ/mol)

1) P1, 226.2 Å³ per formula unit, energy above the lowest 0.0 kJ/mol; a = 5.140 Å, b = 5.347 Å, c = 8.288 Å, α = 83.6 °, β = 88.9 °, γ = 88.4 °
   Li: 5 O at 1.83–2.22 Å
   Al: 5 to 6 O at 1.82–2.24 Å
   Tl: 7 to 10 O at 2.11–3.09 Å
   O: 1 to 2 Al at 1.82–2.24 Å, 2 to 4 Tl at 2.11–3.09 Å, 0 to 1 Li at 1.83–2.22 Å

2) P1, 213.0 Å³ per formula unit, energy above the lowest 17.3 kJ/mol; a = 5.252 Å, b = 5.315 Å, c = 7.635 Å, α = 91.0 °, β = 91.6 °, γ = 90.5 °
   Li: 5 O at 1.73–2.42 Å
   Al: 6 O at 1.85–2.09 Å
   Tl: 9 to 10 O at 2.18–3.11 Å
   O: 0 to 1 Li at 1.73–2.42 Å, 2 Al at 1.85–2.09 Å, 3 to 4 Tl at 2.18–3.11 Å

3) P1, 217.1 Å³ per formula unit, energy above the lowest 2.7 kJ/mol; a = 5.211 Å, b = 5.405 Å, c = 7.731 Å, α = 94.4 °, β = 90.2 °, γ = 90.5 °
   Li: 4 O at 1.78–2.01 Å
   Al: 6 O at 1.86–2.18 Å
   Tl: 7 to 11 O at 2.15–3.10 Å
   O: 0 to 1 Li at 1.78–2.01 Å, 2 Al at 1.86–2.18 Å, 2 to 4 Tl at 2.15–3.10 Å

4) Pm, 214.3 Å³ per formula unit, energy above the lowest 39.4 kJ/mol; a = 5.301 Å, b = 7.508 Å, c = 5.397 Å, β = 93.9 °
   Li: 4 O at 1.78–2.04 Å
   Al: 6 O at 1.83–2.17 Å
   Tl: 9 to 10 O at 2.06–3.14 Å
   O: 2 Al at 1.83–2.17 Å, 2 to 4 Tl at 2.06–3.14 Å, 0 to 1 Li at 1.78–2.04 Å